Relaxed crystal structure (calculated, from a machine-learned potential, ±0.03 eV per atom)

### CoOF
Space group P2/m (No. 10), 18 atoms in the conventional cell
Cell: a = 4.552 Å, b = 2.892 Å, c = 13.465 Å, β = 93.39 °
Co ×2; neighbours 3 O at 1.80–1.85 Å, 3 F at 1.94 Å
Co ×1; neighbours 2 O at 1.83 Å, 4 F at 1.98 Å
Co ×1; neighbours 2 O at 1.85 Å, 4 F at 2.01 Å
Co ×2; neighbours 4 O at 1.85–1.87 Å, 2 F at 2.10–2.14 Å
O ×2; neighbours 3 Co at 1.85 Å
O ×2; neighbours 3 Co at 1.83–1.87 Å
O ×2; neighbours 3 Co at 1.80–1.85 Å
F ×2; neighbours 3 Co at 1.94–2.14 Å
F ×2; neighbours 3 Co at 1.98–2.10 Å
F ×2; neighbours 3 Co at 1.95–2.01 Å
Volume 29.5 Å³ per formula unit, formation energy −4.63 eV per formula unit